Relaxed crystal structure (computed, ±0.05 eV per atom)

Ca3Ag
Space group Pm-3m (No. 221), 4 atoms in the conventional cell
Cell: a = 5.061 Å
Ca ×3 at 0.0000 0.5000 0.5000; neighbours 8 Ca at 3.58 Å, 4 Ag at 3.58 Å
Ag ×1 at 0.0000 0.0000 0.0000; neighbours 12 Ca at 3.58 Å
Volume 129.6 Å³ per formula unit, formation energy 0.16 eV per formula unit